Isostructural MgQ2, Q = La, Ce, Pr, Nd and Sm, I4/mmm (No. 139) (computed, from a machine-learned potential, ±0.05 eV per atom)

| compound | a (Å) | c (Å) | Q–Mg distance (Å) | formation energy from the elements (eV per formula unit) |
| --- | --- | --- | --- | --- |
| MgLa2 | 3.922 | 12.978 | 3.41 | -0.24 |
| MgCe2 | 3.819 | 12.786 | 3.36 | -0.11 |
| MgPr2 | 3.781 | 12.883 | 3.35 | -0.18 |
| MgNd2 | 3.786 | 12.642 | 3.33 | -0.19 |
| MgSm2 | 3.755 | 12.606 | 3.30 | -0.17 |

Isostructural J2Ni7, J = Sm, Gd, Tb, Dy, Ho and Er, R-3m (No. 166) (±1.2 kcal/mol per atom)

| compound | a (Å) | c (Å) | formation energy from the elements (kcal/mol) |
| --- | --- | --- | --- |
| Sm2Ni7 | 4.951 | 36.258 | -72 |
| Gd2Ni7 | 4.942 | 36.150 | -73 |
| Tb2Ni7 | 4.923 | 36.077 | -77 |
| Dy2Ni7 | 4.910 | 36.019 | -78 |
| Ho2Ni7 | 4.902 | 35.952 | -80 |
| Er2Ni7 | 4.894 | 35.889 | -80 |

Isostructural Ca2Pt2Z, Z = Al, Ga and In, C2/c (No. 15) (±0.05 eV per atom)

compound	a (Å)	b (Å)	c (Å)	β (°)	volume per formula unit (Å³)	Z–Pt distance (Å)	energy of formation (eV per formula unit)
Ca2Pt2Al	9.798	5.718	7.701	102.1	105.5	2.49	-4.62
Ca2Pt2Ga	9.764	5.655	7.755	102.6	104.5	2.52	-4.48
Ca2Pt2In	10.008	5.677	8.065	104.3	111.0	2.68	-4.16

Isostructural Q2Ru2O7, Q = Pr, Eu, Gd, Dy, Ho, Tm and Lu, Fd-3m (No. 227) (±0.7 kcal/mol per atom)

compound	a (Å)	Q–O distance (Å)	formation energy (kcal/mol)
Pr2Ru2O7	10.322	2.23	−588
Eu2Ru2O7	10.201	2.21	−553
Gd2Ru2O7	10.178	2.20	−599
Dy2Ru2O7	10.110	2.19	−605
Ho2Ru2O7	10.090	2.18	−607
Tm2Ru2O7	10.045	2.17	−608
Lu2Ru2O7	10.011	2.17	−605